# Crystal structures (computed, machine-learned potential, ±5 kJ/mol per atom)

SrMgSi
Space group P-6m2 (No. 187), 3 atoms in the conventional cell
Cell: a = 4.530 Å, c = 4.613 Å
Sr ×1 at 0.6667 0.3333 0.5000; neighbours 6 Mg at 3.49 Å, 6 Si at 3.49 Å, 8 Sr at 4.53–4.61 Å
Mg ×1 at 0.3333 0.6667 0.0000; neighbours 3 Si at 2.62 Å, 6 Sr at 3.49 Å
Si ×1 at 0.0000 0.0000 0.0000; neighbours 3 Mg at 2.62 Å, 6 Sr at 3.49 Å
Volume 82.0 Å³ per formula unit, formation energy -87 kJ/mol
Same arrangement of atoms: SrPtSb, BeZrB, CeAlGa, CaPtP

Sr11Mg2Si10
Space group C2/m (No. 12), 46 atoms in the conventional cell
Cell: a = 19.611 Å, b = 4.713 Å, c = 14.763 Å, β = 112.10 °
Sr ×4 at 0.2942 0.5000 0.1220; neighbours 7 Si at 3.22–3.30 Å, 10 Sr at 3.70–4.71 Å
Sr ×4 at 0.0173 0.0000 0.3040; neighbours 5 Si at 3.33–3.49 Å, 1 Mg at 3.68 Å, 11 Sr at 3.84–4.71 Å
Sr ×4 at 0.1444 0.5000 0.2168; neighbours 7 Si at 3.15–3.27 Å, 2 Mg at 3.63 Å, 8 Sr at 3.70–4.71 Å
Sr ×4 at 0.0716 0.5000 0.9420; neighbours 7 Si at 3.21–3.39 Å, 10 Sr at 3.76–4.71 Å
Sr ×4 at 0.3437 0.5000 0.3966; neighbours 6 Si at 3.22–3.42 Å, 3 Mg at 3.42–3.48 Å, 8 Sr at 3.71–4.71 Å
Sr ×2 at 0.0000 0.5000 0.5000; neighbours 4 Si at 3.33–3.35 Å, 10 Sr at 3.71–4.71 Å
Mg ×4 at 0.7803 0.0000 0.5831; neighbours 4 Si at 2.80–2.90 Å, 2 Mg at 3.29 Å, 6 Sr at 3.42–3.68 Å
Si ×4 at 0.1696 0.0000 0.0788; neighbours 2 Si at 2.46 Å, 7 Sr at 3.23–3.30 Å
Si ×4 at 0.1106 0.5000 0.7367; neighbours 1 Si at 2.45 Å, 8 Sr at 3.23–3.40 Å
Si ×4 at 0.7396 0.0000 0.7526; neighbours 2 Si at 2.45 Å, 1 Mg at 2.90 Å, 6 Sr at 3.19–3.22 Å
Si ×4 at 0.9544 0.0000 0.9154; neighbours 2 Si at 2.46 Å, 7 Sr at 3.20–3.49 Å
Si ×4 at 0.8573 0.5000 0.5704; neighbours 3 Mg at 2.80–2.84 Å, 6 Sr at 3.15–3.42 Å
Volume 632.1 Å³ per formula unit, formation energy -1047 kJ/mol

SrMgSi
Space group Pnma (No. 62), 12 atoms in the conventional cell
Cell: a = 7.762 Å, b = 4.576 Å, c = 8.432 Å
Sr ×4 at 0.5144 0.7500 0.1848; neighbours 5 Si at 3.22–3.30 Å, 6 Mg at 3.35–3.64 Å, 6 Sr at 3.87–4.58 Å
Mg ×4 at 0.8553 0.2500 0.0649; neighbours 4 Si at 2.78–2.95 Å, 6 Sr at 3.35–3.64 Å, 2 Mg at 3.39 Å
Si ×4 at 0.7189 0.2500 0.3916; neighbours 4 Mg at 2.78–2.95 Å, 5 Sr at 3.22–3.30 Å
Volume 74.9 Å³ per formula unit, formation energy -132 kJ/mol

SrMg14Si
Space group P-6m2 (No. 187), 16 atoms in the conventional cell
Cell: a = 6.486 Å, c = 10.358 Å
Sr ×1 at 0.0000 0.0000 0.5000; neighbours 12 Mg at 3.24–3.36 Å
Mg ×3 at 0.9871 0.4935 0.0000; neighbours 10 Mg at 3.05–3.37 Å
Mg ×3 at 0.0139 0.5070 0.5000; neighbours 10 Mg at 3.11–3.38 Å, 2 Sr at 3.24 Å
Mg ×6 at 0.1651 0.8349 0.2294; neighbours 1 Si at 3.01 Å, 10 Mg at 3.05–3.36 Å, 1 Sr at 3.36 Å
Mg ×2 at 0.6667 0.3333 0.2599; neighbours 12 Mg at 3.16–3.26 Å
Si ×1 at 0.0000 0.0000 0.0000; neighbours 6 Mg at 3.01 Å
Volume 377.3 Å³ per formula unit, formation energy 106 kJ/mol